Relaxed crystal structures (computed, ±3 kJ/mol per atom)

Na4ScAlSi2SO12
Space group P1 (No. 1), 126 atoms in the conventional cell
Cell: a = 8.834 Å, b = 8.837 Å, c = 21.503 Å, α = 89.33 °, β = 89.06 °, γ = 60.68 °
Na: neighbours 6 to 9 O at 2.29–3.05 Å
Sc: neighbours 6 O at 1.95–2.32 Å
Al: neighbours 5 to 6 O at 1.75–2.16 Å
Si: neighbours 4 O at 1.60–1.66 Å
S: neighbours 4 O at 1.45–1.48 Å
O: neighbours 0 to 1 S at 1.45–1.48 Å, 0 to 1 Al at 1.75–2.16 Å, 1 to 4 Na at 2.29–3.05 Å, 0 to 1 Si at 1.60–1.66 Å, 0 to 1 Sc at 1.95–2.32 Å
Volume 243.9 Å³ per formula unit, formation energy -5569 kJ/mol

Na6Al8Si3S9O48
Space group P1 (No. 1), 222 atoms in the conventional cell
Cell: a = 8.288 Å, b = 14.437 Å, c = 21.335 Å, α = 89.55 °, β = 89.81 °, γ = 89.95 °
Na: neighbours 6 to 9 O at 2.19–3.05 Å
Al: neighbours 6 O at 1.70–2.27 Å
Si: neighbours 4 O at 1.59–1.64 Å
S: neighbours 4 O at 1.43–1.48 Å
O: neighbours 0 to 1 Si at 1.59–1.64 Å, 1 Al at 1.70–2.27 Å, 0 to 2 Na at 2.19–3.05 Å, 0 to 1 S at 1.43–1.48 Å
Volume 850.8 Å³ per formula unit, formation energy -16946 kJ/mol

Na10Al8Si5S7O48
Space group P1 (No. 1), 234 atoms in the conventional cell
Cell: a = 8.494 Å, b = 14.735 Å, c = 21.304 Å, α = 88.43 °, β = 89.79 °, γ = 89.95 °
Na: neighbours 6 to 9 O at 2.16–3.05 Å
Al: neighbours 5 to 6 O at 1.72–2.25 Å
Si: neighbours 4 O at 1.59–1.67 Å
S: neighbours 4 O at 1.44–1.49 Å
O: neighbours 0 to 1 S at 1.44–1.49 Å, 0 to 1 Al at 1.72–2.25 Å, 0 to 3 Na at 2.16–3.05 Å, 0 to 1 Si at 1.59–1.67 Å
Volume 888.4 Å³ per formula unit, formation energy -18815 kJ/mol

Na2Al2SiS2O12
Space group Cc (No. 9), 228 atoms in the conventional cell
Cell: a = 14.584 Å, b = 8.392 Å, c = 21.297 Å, β = 90.14 °
Na ×4 at 0.8126 0.8125 0.7572; neighbours 8 O at 2.31–2.69 Å
Na ×4 at 0.6548 0.2982 0.3942; neighbours 7 O at 2.24–2.79 Å
Na ×4 at 0.8496 0.8349 0.0724; neighbours 8 O at 2.24–2.83 Å
Na ×4 at 0.9904 0.9761 0.4982; neighbours 6 O at 2.34–2.54 Å
Na ×4 at 0.8183 0.4911 0.1660; neighbours 6 O at 2.25–2.67 Å
Na ×4 at 0.6633 0.0370 0.8329; neighbours 8 O at 2.40–3.03 Å
Al ×4 at 0.5033 0.4906 0.6453; neighbours 6 O at 1.73–2.10 Å
Al ×4 at 0.9974 0.0098 0.3517; neighbours 6 O at 1.74–2.11 Å
Al ×4 at 0.8233 0.4996 0.3147; neighbours 6 O at 1.77–2.08 Å
Al ×4 at 0.8420 0.5009 0.0207; neighbours 6 O at 1.76–2.19 Å
Al ×4 at 0.6802 0.0036 0.9814; neighbours 6 O at 1.73–2.21 Å
Al ×4 at 0.6676 0.9689 0.6874; neighbours 6 O at 1.76–2.08 Å
Si ×4 at 0.6401 0.6378 0.7502; neighbours 4 O at 1.59–1.65 Å
Si ×4 at 0.8368 0.2071 0.4178; neighbours 4 O at 1.61–1.64 Å
Si ×4 at 0.8153 0.1605 0.0886; neighbours 4 O at 1.60–1.63 Å
S ×4 at 0.8559 0.1492 0.7473; neighbours 4 O at 1.45–1.48 Å
S ×4 at 0.5027 0.2050 0.7506; neighbours 4 O at 1.45–1.47 Å
S ×4 at 0.6900 0.6445 0.4196; neighbours 4 O at 1.45–1.47 Å
S ×4 at 0.9765 0.6370 0.4166; neighbours 4 O at 1.45–1.47 Å
S ×4 at 0.5260 0.1504 0.0822; neighbours 4 O at 1.45–1.48 Å
S ×4 at 0.6633 0.7265 0.0815; neighbours 4 O at 1.45–1.48 Å
O ×4 at 0.9041 0.1272 0.6878; neighbours 1 S at 1.46 Å, 1 Al at 2.06 Å, 1 Na at 2.60 Å
O ×4 at 0.9776 0.8168 0.7005; neighbours 1 S at 1.47 Å, 1 Al at 1.91 Å, 1 Na at 2.69 Å
O ×4 at 0.5923 0.5722 0.6881; neighbours 1 Si at 1.59 Å, 1 Al at 1.73 Å
O ×4 at 0.5807 0.4028 0.3117; neighbours 1 Si at 1.61 Å, 1 Al at 1.74 Å, 1 Na at 2.24 Å
O ×4 at 0.5200 0.7106 0.3099; neighbours 1 S at 1.47 Å, 1 Al at 1.93 Å, 1 Na at 3.02 Å
O ×4 at 0.8968 0.9505 0.2973; neighbours 1 S at 1.48 Å, 1 Al at 1.93 Å, 1 Na at 2.49 Å
O ×4 at 0.7399 0.6338 0.3598; neighbours 1 S at 1.47 Å, 1 Al at 1.92 Å, 1 Na at 3.03 Å
O ×4 at 0.8125 0.3205 0.3582; neighbours 1 Si at 1.62 Å, 1 Al at 1.77 Å, 2 Na at 2.42 Å
O ×4 at 0.9243 0.5703 0.3649; neighbours 1 S at 1.45 Å, 1 Al at 1.91 Å
O ×4 at 0.9319 0.3893 0.9771; neighbours 1 S at 1.46 Å, 1 Al at 1.86 Å
O ×4 at 0.8483 0.6870 0.9808; neighbours 1 Si at 1.62 Å, 1 Al at 1.78 Å, 1 Na at 2.31 Å
O ×4 at 0.7427 0.4232 0.9708; neighbours 1 S at 1.45 Å, 1 Al at 1.91 Å
O ×4 at 0.5765 0.0940 0.0279; neighbours 1 S at 1.45 Å, 1 Al at 1.96 Å
O ×4 at 0.6515 0.8008 0.0191; neighbours 1 S at 1.48 Å, 1 Al at 1.93 Å, 1 Na at 2.79 Å
O ×4 at 0.7652 0.0630 0.0330; neighbours 1 Si at 1.61 Å, 1 Al at 1.73 Å, 1 Na at 2.43 Å
O ×4 at 0.7609 0.8664 0.6537; neighbours 1 Si at 1.62 Å, 1 Al at 1.76 Å, 1 Na at 2.37 Å
O ×4 at 0.6750 0.1533 0.6302; neighbours 1 S at 1.46 Å, 1 Al at 1.97 Å, 1 Na at 2.83 Å
O ×4 at 0.5672 0.8993 0.6414; neighbours 1 S at 1.46 Å, 1 Al at 1.85 Å
O ×4 at 0.9145 0.9287 0.5932; neighbours 1 Si at 1.63 Å, 1 Al at 1.78 Å, 2 Na at 2.24–2.34 Å
O ×4 at 0.5820 0.3710 0.5907; neighbours 1 S at 1.45 Å, 1 Al at 1.92 Å, 1 Na at 2.54 Å
O ×4 at 0.5183 0.6745 0.5795; neighbours 1 S at 1.47 Å, 1 Al at 2.10 Å, 2 Na at 2.44–2.47 Å
O ×4 at 0.6034 0.5556 0.4166; neighbours 1 S at 1.47 Å, 1 Al at 2.11 Å, 2 Na at 2.34–2.49 Å
O ×4 at 0.9268 0.1000 0.4080; neighbours 1 Si at 1.61 Å, 1 Al at 1.75 Å, 1 Na at 2.37 Å
O ×4 at 0.9860 0.8107 0.4099; neighbours 1 S at 1.47 Å, 1 Al at 2.09 Å, 2 Na at 2.34–2.49 Å
O ×4 at 0.7425 0.4413 0.2557; neighbours 1 Si at 1.64 Å, 1 Al at 1.79 Å, 2 Na at 2.25–2.36 Å
O ×4 at 0.9229 0.4004 0.2570; neighbours 1 S at 1.47 Å, 1 Al at 2.08 Å, 2 Na at 2.40–2.58 Å
O ×4 at 0.8578 0.6820 0.2625; neighbours 1 S at 1.45 Å, 1 Al at 1.96 Å, 1 Na at 2.67 Å
O ×4 at 0.9319 0.5852 0.0824; neighbours 1 S at 1.48 Å, 1 Al at 1.98 Å, 2 Na at 2.42–2.56 Å
O ×4 at 0.7464 0.6276 0.0820; neighbours 1 S at 1.47 Å, 1 Al at 2.19 Å, 2 Na at 2.31–2.37 Å
O ×4 at 0.8249 0.3477 0.0761; neighbours 1 Si at 1.60 Å, 1 Al at 1.76 Å, 1 Na at 2.26 Å
O ×4 at 0.5684 0.9348 0.9167; neighbours 1 S at 1.47 Å, 1 Al at 2.21 Å, 2 Na at 2.38–2.42 Å
O ×4 at 0.7457 0.9061 0.9219; neighbours 1 Si at 1.64 Å, 1 Al at 1.79 Å, 2 Na at 2.25–2.50 Å
O ×4 at 0.6700 0.1868 0.9287; neighbours 1 S at 1.46 Å, 1 Al at 1.91 Å, 1 Na at 2.40 Å
O ×4 at 0.7601 0.0948 0.7426; neighbours 1 S at 1.47 Å, 1 Al at 2.08 Å, 2 Na at 2.44–2.51 Å
O ×4 at 0.5850 0.1149 0.7360; neighbours 1 S at 1.45 Å, 1 Al at 2.01 Å, 1 Na at 2.44 Å
O ×4 at 0.6545 0.8322 0.7517; neighbours 1 Si at 1.65 Å, 1 Al at 1.80 Å, 2 Na at 2.31–2.44 Å
Volume 217.2 Å³ per formula unit, formation energy -4480 kJ/mol

---

Na3AlSn3Si3S3O24
Space group P1 (No. 1), 111 atoms in the conventional cell
Cell: a = 8.586 Å, b = 8.631 Å, c = 22.119 Å, α = 89.58 °, β = 89.98 °, γ = 60.66 °
Na: neighbours 5 to 8 O at 2.22–2.94 Å
Al: neighbours 5 to 6 O at 1.74–2.24 Å
Si: neighbours 4 O at 1.58–1.64 Å
Sn: neighbours 6 O at 1.89–2.27 Å
S: neighbours 4 O at 1.43–1.50 Å
O: neighbours 0 to 1 S at 1.43–1.50 Å, 0 to 1 Al at 1.74–2.24 Å, 0 to 2 Na at 2.22–2.94 Å, 0 to 1 Si at 1.58–1.64 Å, 0 to 1 Sn at 1.89–2.27 Å
Volume 476.3 Å³ per formula unit, formation energy -7950 kJ/mol

Na3AlSnSi2SO12
Space group Cc (No. 9), 80 atoms in the conventional cell
Cell: a = 15.148 Å, b = 8.742 Å, c = 8.793 Å, β = 124.76 °
Na ×4; neighbours 7 O at 2.28–2.66 Å
Na ×4; neighbours 8 O at 2.28–2.82 Å
Na ×4; neighbours 6 O at 2.27–2.63 Å
Al ×4; neighbours 6 O at 1.83–2.23 Å
Si ×4; neighbours 4 O at 1.60–1.67 Å
Si ×4; neighbours 4 O at 1.61–1.64 Å
Sn ×4; neighbours 6 O at 1.92–2.15 Å
S ×4; neighbours 4 O at 1.44–1.48 Å
O ×4; neighbours 1 Si at 1.60 Å, 1 Al at 1.83 Å, 1 Na at 2.28 Å
O ×4; neighbours 1 Si at 1.62 Å, 1 Al at 1.92 Å, 2 Na at 2.45–2.82 Å
O ×4; neighbours 1 S at 1.44 Å, 1 Al at 1.95 Å
O ×4; neighbours 1 S at 1.48 Å, 1 Sn at 2.14 Å, 1 Na at 2.75 Å
O ×4; neighbours 1 Si at 1.64 Å, 1 Sn at 1.95 Å, 2 Na at 2.65 Å
O ×4; neighbours 1 Si at 1.61 Å, 1 Sn at 1.92 Å, 1 Na at 2.64 Å
O ×4; neighbours 1 S at 1.46 Å, 1 Al at 2.23 Å, 3 Na at 2.38–2.73 Å
O ×4; neighbours 1 Si at 1.61 Å, 1 Al at 1.87 Å, 2 Na at 2.28–2.41 Å
O ×4; neighbours 1 Si at 1.61 Å, 1 Al at 1.90 Å, 2 Na at 2.27–2.40 Å
O ×4; neighbours 1 Si at 1.67 Å, 1 Sn at 2.02 Å, 3 Na at 2.30–2.44 Å
O ×4; neighbours 1 Si at 1.62 Å, 1 Sn at 1.96 Å, 2 Na at 2.41–2.53 Å
O ×4; neighbours 1 S at 1.48 Å, 1 Sn at 2.15 Å, 2 Na at 2.47–2.63 Å
Volume 239.2 Å³ per formula unit, formation energy -4762 kJ/mol

Na6Al4Sn4Si5S7O48
Space group P1 (No. 1), 222 atoms in the conventional cell
Cell: a = 8.567 Å, b = 14.658 Å, c = 21.988 Å, α = 91.16 °, β = 90.58 °, γ = 90.12 °
Na: neighbours 5 to 9 O at 2.20–3.04 Å
Al: neighbours 4 to 6 O at 1.67–2.24 Å
Si: neighbours 4 O at 1.56–1.66 Å
Sn: neighbours 6 O at 1.91–2.34 Å
S: neighbours 4 O at 1.42–1.51 Å
O: neighbours 0 to 1 S at 1.42–1.51 Å, 0 to 1 Al at 1.67–2.24 Å, 0 to 2 Na at 2.20–3.04 Å, 0 to 1 Sn at 1.91–2.34 Å, 0 to 1 Si at 1.56–1.66 Å
Volume 920.2 Å³ per formula unit, formation energy -16167 kJ/mol